Mg6ZnBiO8 polymorphs (calculated, ±2 kcal/mol)

1) Cm, 191.4 Å³ per formula unit, relative energy 6.0 kcal/mol; a = 22.282 Å, b = 4.145 Å, c = 4.145 Å, β = 90.3 °
   Mg: 5 to 6 O at 1.97–2.33 Å
   Zn: 6 O at 2.07–2.18 Å
   Bi: 4 O at 2.29 Å
   O: 3 to 6 Mg at 1.97–2.33 Å, 0 to 2 Zn at 2.07–2.18 Å, 0 to 2 Bi at 2.29 Å

2) Pm, 195.2 Å³ per formula unit, relative energy 0.0 kcal/mol; a = 4.127 Å, b = 4.127 Å, c = 11.463 Å, β = 90.7 °
   Mg: 5 to 6 O at 2.06–2.33 Å
   Zn: 5 O at 1.99–2.09 Å
   Bi: 4 O at 2.29–2.32 Å
   O: 0 to 2 Zn at 1.99–2.09 Å, 1 to 6 Mg at 2.06–2.33 Å, 0 to 2 Bi at 2.29–2.32 Å

Mg6ZnC polymorphs (±1.2 kcal/mol)

A) Amm2, 147.7 Å³ per formula unit, energy above the lowest 10.3 kcal/mol; a = 3.582 Å, b = 8.494 Å, c = 9.711 Å
   Mg (0.000, 0.757, 0.858): 1 C at 2.38 Å, 8 Mg at 2.75–3.18 Å, 2 Zn at 3.19–3.26 Å
   Mg (0.500, 0.668, 0.118): 2 C at 2.57 Å, 8 Mg at 2.85–3.42 Å
   Mg (0.500, 0.500, 0.817): 2 Zn at 2.70 Å, 8 Mg at 2.85–3.42 Å
   Mg (0.500, 0.500, 0.387): 2 C at 2.31 Å, 6 Mg at 2.75–2.98 Å, 2 Zn at 2.79 Å
   Zn (0.000, 0.500, 0.608): 8 Mg at 2.70–3.26 Å
   C (0.000, 0.500, 0.237): 8 Mg at 2.31–2.57 Å

B) Amm2, 146.8 Å³ per formula unit, energy above the lowest 0.0 kcal/mol; a = 3.438 Å, b = 8.491 Å, c = 10.058 Å
   Mg (0.000, 0.661, 0.137): 2 C at 2.48 Å, 10 Mg at 2.74–3.44 Å, 1 Zn at 3.03 Å
   Mg (0.000, 0.500, 0.880): 2 C at 2.23 Å, 10 Mg at 2.80–3.44 Å
   Mg (0.500, 0.760, 0.895): 1 C at 2.55 Å, 2 Zn at 2.67 Å, 10 Mg at 2.80–3.46 Å
   Mg (0.500, 0.500, 0.630): 2 Zn at 2.83 Å, 12 Mg at 3.05–3.46 Å
   Zn (0.000, 0.500, 0.405): 8 Mg at 2.67–3.03 Å
   C (0.500, 0.500, 0.022): 8 Mg at 2.23–2.55 Å

Mg6ZnCuO8 polymorphs (±7 meV/atom)

A) P4/mmm, 148.0 Å³ per formula unit, energy above the lowest 2 meV/atom; a = 4.217 Å, c = 8.321 Å
   Mg: 6 O at 2.06–2.11 Å
   Zn: 6 O at 2.10 Å
   Cu: 6 O at 2.06–2.11 Å
   O: 2 to 6 Mg at 2.06–2.11 Å, 0 to 2 Zn at 2.10 Å, 0 to 2 Cu at 2.06–2.11 Å

B) P4/mmm, 147.8 Å³ per formula unit, energy above the lowest 0 meV/atom; a = 4.211 Å, c = 8.338 Å
   Mg: 6 O at 2.07–2.11 Å
   Zn: 6 O at 2.11 Å
   Cu: 6 O at 2.05–2.11 Å
   O: 0 to 2 Cu at 2.05–2.11 Å, 4 to 6 Mg at 2.07–2.11 Å, 0 to 2 Zn at 2.11 Å

Mg6ZnMnO8 polymorphs (±2 kcal/mol)

a) P4/mmm, 151.6 Å³ per formula unit, energy above the lowest 0.0 kcal/mol
   Mg: 6 O at 2.05–2.14 Å
   Mn: 6 O at 2.12–2.18 Å
   Zn: 6 O at 2.12–2.14 Å
   O: 2 to 6 Mg at 2.05–2.14 Å, 0 to 2 Mn at 2.12–2.18 Å, 0 to 2 Zn at 2.12–2.14 Å
b) P4/mmm, 151.7 Å³ per formula unit, energy above the lowest 0.3 kcal/mol
   Mg: 6 O at 2.09–2.14 Å
   Mn: 6 O at 2.12–2.16 Å
   Zn: 6 O at 2.07–2.12 Å
   O: 0 to 2 Zn at 2.07–2.12 Å, 4 to 6 Mg at 2.09–2.14 Å, 0 to 2 Mn at 2.12–2.16 Å